Crystal structures (calculated, from a machine-learned potential, ±1.2 kcal/mol per atom)

### Ba2SmNbO6
Space group Fm-3m (No. 225), 40 atoms in the conventional cell
Cell: a = 8.509 Å
Ba ×8 at 0.7500 0.7500 0.2500; neighbours 12 O at 3.01 Å
Sm ×4 at 0.0000 0.0000 0.0000; neighbours 6 O at 2.27 Å
Nb ×4 at 0.5000 0.0000 0.0000; neighbours 6 O at 1.99 Å
O ×24 at 0.0000 0.2667 0.0000; neighbours 1 Nb at 1.99 Å, 1 Sm at 2.27 Å, 4 Ba at 3.01 Å
Volume 154.0 Å³ per formula unit, formation energy -778 kcal/mol

### Dy3GaS6
Space group Cmc2_1 (No. 36), 40 atoms in the conventional cell
Cell: a = 10.642 Å, b = 13.202 Å, c = 6.419 Å
Dy ×8 at 0.6849 0.8994 0.7238; neighbours 7 S at 2.66–2.95 Å
Dy ×4 at 0.0000 0.1001 0.6401; neighbours 7 S at 2.71–2.97 Å
Ga ×4 at 0.0000 0.3002 0.2628; neighbours 4 S at 2.26–2.31 Å
S ×8 at 0.8343 0.7664 0.9415; neighbours 1 Ga at 2.28 Å, 3 Dy at 2.75–2.85 Å
S ×8 at 0.1622 0.0293 0.9308; neighbours 4 Dy at 2.66–2.78 Å
S ×4 at 0.0000 0.2823 0.9121; neighbours 1 Ga at 2.26 Å, 3 Dy at 2.78–2.97 Å
S ×4 at 0.0000 0.5399 0.9079; neighbours 1 Ga at 2.31 Å, 4 Dy at 2.94 Å
Volume 225.4 Å³ per formula unit, formation energy -469 kcal/mol

### TlEuMo2O8
Space group P4/nnc (No. 126), 24 atoms in the conventional cell, origin choice 2
Cell: a = 6.214 Å, c = 9.406 Å
Eu ×2 at 0.7500 0.7500 0.2500; neighbours 8 O at 2.40 Å
Tl ×2 at 0.7500 0.7500 0.7500; neighbours 8 O at 2.97 Å
Mo ×4 at 0.7500 0.2500 0.5000; neighbours 4 O at 1.77 Å
O ×16 at 0.6340 0.0539 0.3874; neighbours 1 Mo at 1.77 Å, 1 Eu at 2.40 Å, 1 Tl at 2.97 Å
Volume 181.6 Å³ per formula unit, formation energy -623 kcal/mol

### Li5Mn9TiO20
Space group P1 (No. 1), 70 atoms in the conventional cell
Cell: a = 5.720 Å, b = 5.884 Å, c = 23.849 Å, α = 85.51 °, β = 83.56 °, γ = 61.17 °
Li: neighbours 4 O at 1.90–2.05 Å
Ti: neighbours 6 O at 1.85–2.06 Å, 1 to 2 Mn at 2.82–2.85 Å
Mn: neighbours 6 O at 1.85–2.27 Å, 0 to 1 Ti at 2.82–2.85 Å, 0 to 1 Mn at 2.81 Å
O: neighbours 2 to 3 Mn at 1.85–2.27 Å, 0 to 1 Ti at 1.85–2.06 Å, 1 Li at 1.90–2.05 Å
Volume 349.2 Å³ per formula unit, formation energy -1775 kcal/mol

### Lu2Co3Si5
Space group C2/c (No. 15), 40 atoms in the conventional cell
Cell: a = 10.593 Å, b = 11.291 Å, c = 5.402 Å, β = 118.34 °
Lu ×8 at 0.7324 0.8624 0.7348; neighbours 10 Si at 2.83–3.11 Å, 7 Co at 2.89–3.38 Å, 4 Lu at 3.71–4.12 Å
Co ×4 at 0.5000 0.4971 0.7500; neighbours 6 Si at 2.32–2.59 Å, 2 Co at 2.70 Å, 4 Lu at 3.18–3.29 Å
Co ×8 at 0.5977 0.1399 0.6269; neighbours 5 Si at 2.23–2.34 Å, 5 Lu at 2.89–3.38 Å, 1 Co at 2.94 Å
Si ×4 at 0.5000 0.2732 0.2500; neighbours 3 Co at 2.34–2.59 Å, 2 Si at 2.48 Å, 4 Lu at 2.93–3.05 Å
Si ×4 at 0.5000 0.0122 0.2500; neighbours 4 Co at 2.26–2.30 Å, 4 Lu at 2.88–3.11 Å
Si ×4 at 0.5000 0.7116 0.2500; neighbours 3 Co at 2.23–2.36 Å, 2 Si at 2.47 Å, 4 Lu at 2.92–3.11 Å
Si ×8 at 0.1671 0.9015 0.1691; neighbours 3 Co at 2.24–2.37 Å, 2 Si at 2.47 Å, 4 Lu at 2.83–3.04 Å
Volume 142.2 Å³ per formula unit, formation energy -170 kcal/mol

### KTbN4O14
Space group Pna2_1 (No. 33), 80 atoms in the conventional cell
Cell: a = 13.517 Å, b = 11.247 Å, c = 7.305 Å
K ×4 at 0.4730 0.8234 0.6964; neighbours 11 O at 2.75–3.30 Å
Tb ×4 at 0.2512 0.7218 0.2299; neighbours 9 O at 2.36–2.77 Å
N ×4 at 0.1983 0.7821 0.5930; neighbours 3 O at 1.20–1.28 Å
N ×4 at 0.3201 0.9567 0.2032; neighbours 3 O at 1.21–1.27 Å
N ×4 at 0.0788 0.6055 0.1089; neighbours 3 O at 1.21–1.27 Å
N ×4 at 0.3574 0.6206 0.9333; neighbours 3 O at 1.20–1.28 Å
O ×4 at 0.2828 0.7393 0.5516; neighbours 1 N at 1.28 Å, 1 Tb at 2.40 Å, 1 K at 2.94 Å
O ×4 at 0.1785 0.8158 0.7451; neighbours 1 N at 1.20 Å, 1 K at 3.21 Å
O ×4 at 0.1356 0.7853 0.4622; neighbours 1 N at 1.28 Å, 1 Tb at 2.41 Å, 1 K at 3.04 Å
O ×4 at 0.1532 0.5592 0.6948; neighbours 1 N at 1.21 Å, 1 K at 2.77 Å
O ×4 at 0.2450 0.9188 0.1162; neighbours 1 N at 1.27 Å, 1 Tb at 2.37 Å
O ×4 at 0.3650 0.8803 0.3009; neighbours 1 N at 1.27 Å, 1 Tb at 2.41 Å, 1 K at 3.30 Å
O ×4 at 0.1284 0.5601 0.2387; neighbours 1 N at 1.27 Å, 1 Tb at 2.46 Å, 1 K at 3.01 Å
O ×4 at 0.0133 0.5514 0.0316; neighbours 1 N at 1.21 Å, 2 K at 2.84–2.88 Å
O ×4 at 0.1023 0.7108 0.0611; neighbours 1 N at 1.27 Å, 1 Tb at 2.36 Å, 1 K at 3.21 Å
O ×4 at 0.4016 0.5804 0.8043; neighbours 1 N at 1.20 Å, 1 K at 3.00 Å
O ×4 at 0.3695 0.7281 0.9863; neighbours 1 N at 1.28 Å, 1 Tb at 2.39 Å, 1 K at 2.75 Å
O ×4 at 0.2954 0.5606 0.0269; neighbours 1 N at 1.28 Å, 1 Tb at 2.42 Å
O ×4 at 0.4262 0.5226 0.4303; neighbours 1 O at 1.21 Å
O ×4 at 0.4248 0.6133 0.3421; neighbours 1 O at 1.21 Å, 1 Tb at 2.77 Å
Volume 277.6 Å³ per formula unit, formation energy -412 kcal/mol

### Na26Au41Ge14
Space group Immm (No. 71), 162 atoms in the conventional cell
Cell: a = 14.416 Å, b = 14.467 Å, c = 14.609 Å
Na ×16 at 0.3091 0.8091 0.8111; neighbours 4 Na at 3.00–3.49 Å, 9 Au at 3.05–3.32 Å, 3 Ge at 3.21–3.23 Å
Na ×4 at 0.5000 0.5000 0.6937; neighbours 2 Na at 2.96 Å, 11 Au at 3.06–3.19 Å, 2 Ge at 3.19 Å
Na ×4 at 0.3110 0.5000 0.0000; neighbours 2 Na at 2.93 Å, 10 Au at 3.04–3.18 Å, 3 Ge at 3.11–3.32 Å
Na ×4 at 0.5000 0.8029 0.5000; neighbours 9 Au at 3.02–3.13 Å, 2 Na at 3.10 Å, 4 Ge at 3.14–3.16 Å
Na ×8 at 0.5000 0.8867 0.6953; neighbours 7 Au at 3.05–3.23 Å, 4 Na at 3.10–3.42 Å, 5 Ge at 3.20–3.57 Å
Na ×8 at 0.3140 0.5000 0.6074; neighbours 4 Na at 2.96–3.49 Å, 9 Au at 3.06–3.39 Å, 3 Ge at 3.26–3.33 Å
Na ×8 at 0.3898 0.3131 0.0000; neighbours 4 Na at 2.93–3.48 Å, 9 Au at 3.05–3.42 Å, 3 Ge at 3.25–3.32 Å
Ge ×8 at 0.5000 0.6927 0.8003; neighbours 6 Au at 2.49–3.19 Å, 6 Na at 3.19–3.32 Å
Ge ×8 at 0.2003 0.5000 0.8004; neighbours 5 Au at 2.47–2.62 Å, 6 Na at 3.21–3.32 Å
Ge ×8 at 0.6932 0.7027 0.5000; neighbours 5 Au at 2.48–2.67 Å, 6 Na at 3.14–3.33 Å
Ge ×4 at 0.4049 0.0000 0.5000; neighbours 1 Ge at 2.74 Å, 4 Au at 2.79 Å, 7 Na at 3.11–3.57 Å
Au ×16 at 0.3528 0.5979 0.8094; neighbours 2 Ge at 2.53–2.62 Å, 4 Au at 2.83–2.92 Å, 6 Na at 3.06–3.32 Å
Au ×16 at 0.1855 0.3600 0.9043; neighbours 3 Ge at 2.54–2.79 Å, 3 Au at 2.80–2.85 Å, 6 Na at 3.06–3.33 Å
Au ×16 at 0.5978 0.6917 0.6460; neighbours 2 Ge at 2.54–2.66 Å, 4 Au at 2.82–2.92 Å, 6 Na at 3.02–3.24 Å
Au ×8 at 0.5000 0.8343 0.8978; neighbours 1 Ge at 2.49 Å, 6 Au at 2.82–2.99 Å, 5 Na at 3.05 Å
Au ×8 at 0.1038 0.5000 0.6607; neighbours 1 Ge at 2.47 Å, 6 Au at 2.78–2.99 Å, 5 Na at 3.06–3.13 Å
Au ×8 at 0.8348 0.6048 0.5000; neighbours 1 Ge at 2.48 Å, 6 Au at 2.82–3.03 Å, 5 Na at 3.05–3.12 Å
Au ×2 at 0.0000 0.5000 0.5000; neighbours 12 Au at 2.78–2.82 Å
Au ×4 at 0.0000 0.9065 0.0000; neighbours 5 Au at 2.71–2.92 Å, 7 Na at 3.03–3.39 Å
Au ×4 at 0.0000 0.0000 0.5929; neighbours 5 Au at 2.71–2.92 Å, 7 Na at 3.04–3.42 Å, 2 Ge at 3.19 Å
Volume 1523.4 Å³ per formula unit, formation energy -433 kcal/mol

### Na7MgNbO6
Space group R3 (No. 146), 45 atoms in the conventional cell
Cell: a = 9.824 Å, c = 9.348 Å
Na ×3 at 0.0000 0.0000 0.3638; neighbours 3 O at 2.54 Å
Na ×9 at 0.9585 0.6206 0.4528; neighbours 4 O at 2.21–2.58 Å
Na ×9 at 0.3307 0.9449 0.5956; neighbours 4 O at 2.22–2.46 Å
Mg ×3 at 0.0000 0.0000 0.7606; neighbours 3 O at 2.04 Å
Nb ×3 at 0.6667 0.3333 0.3844; neighbours 6 O at 1.92–2.11 Å
O ×9 at 0.8431 0.0058 0.9003; neighbours 1 Mg at 2.04 Å, 1 Nb at 2.11 Å, 4 Na at 2.21–2.46 Å
O ×9 at 0.8279 0.3212 0.4898; neighbours 1 Nb at 1.92 Å, 5 Na at 2.22–2.58 Å
Volume 260.5 Å³ per formula unit, formation energy -636 kcal/mol